# Polymorphs of CsCuN (calculated, ±0.5 kcal/mol)

1) P-6m2, 90.1 Å³ per formula unit, energy above the lowest 6.3 kcal/mol
   Cs: 3 N at 3.14 Å
   Cu: 2 N at 1.76 Å
   N: 2 Cu at 1.76 Å, 3 Cs at 3.14 Å
2) P-1, 65.5 Å³ per formula unit, energy above the lowest 0.0 kcal/mol
   Cs: 5 N at 3.02–3.59 Å
   Cs: 5 N at 3.02–3.59 Å
   Cu: 3 N at 1.84–2.09 Å
   Cu: 3 N at 1.84–2.09 Å
   N: 3 Cu at 1.84–2.09 Å, 5 Cs at 3.02–3.59 Å
   N: 3 Cu at 1.84–2.09 Å, 5 Cs at 3.02–3.59 Å

* * *

# Cs3Cu2Z5, Z = Cl, Br and I, space group Pnma (No. 62) (±0.03 eV/atom)

| compound | a (Å) | b (Å) | c (Å) | energy of formation (eV/atom) |
| --- | --- | --- | --- | --- |
| Cs3Cu2Cl5 | 9.128 | 10.345 | 12.990 | -1.699 |
| Cs3Cu2Br5 | 9.467 | 10.810 | 13.467 | -1.475 |
| Cs3Cu2I5 | 10.013 | 11.493 | 14.193 | -1.234 |

* * *

# Crystal structures (±0.03 eV per atom)

### CsCu3O2
Space group P-3m1 (No. 164), 6 atoms in the conventional cell
Cell: a = 5.210 Å, c = 5.356 Å
Cs ×1 at 0.0000 0.0000 0.0000; neighbours 6 O at 3.42 Å
Cu ×3 at 0.5000 0.5000 0.5000; neighbours 2 O at 1.83 Å
O ×2 at 0.6667 0.3333 0.3038; neighbours 3 Cu at 1.83 Å, 3 Cs at 3.42 Å
Volume 125.9 Å³ per formula unit, formation energy -5.47 eV per formula unit

### Cs2CuO2
Space group Immm (No. 71), 10 atoms in the conventional cell
Cell: a = 5.317 Å, b = 5.909 Å, c = 10.773 Å
Cs ×4 at 0.5000 0.0000 0.7294; neighbours 4 O at 2.91–3.05 Å
Cu ×2 at 0.5000 0.5000 0.5000; neighbours 2 O at 1.72 Å
O ×4 at 0.0000 0.0000 0.8404; neighbours 1 Cu at 1.72 Å, 4 Cs at 2.91–3.05 Å
Volume 169.2 Å³ per formula unit, formation energy -5.40 eV per formula unit

### Cs2CuSi5O12
Space group Pbca (No. 61), 160 atoms in the conventional cell
Cell: a = 13.505 Å, b = 13.656 Å, c = 13.721 Å
Cs ×8 at 0.6266 0.6279 0.3619; neighbours 14 O at 2.95–4.02 Å
Cs ×8 at 0.8747 0.8752 0.1138; neighbours 13 O at 2.94–4.06 Å
Cu ×8 at 0.8828 0.3391 0.5686; neighbours 4 O at 1.91–1.95 Å
Si ×8 at 0.6325 0.1683 0.9009; neighbours 4 O at 1.60 Å
Si ×8 at 0.0831 0.6195 0.8627; neighbours 4 O at 1.57–1.63 Å
Si ×8 at 0.1637 0.0882 0.3952; neighbours 4 O at 1.58–1.64 Å
Si ×8 at 0.4078 0.8694 0.6842; neighbours 4 O at 1.57–1.65 Å
Si ×8 at 0.3390 0.4151 0.1475; neighbours 4 O at 1.57–1.63 Å
O ×8 at 0.9639 0.8713 0.3441; neighbours 2 Si at 1.61–1.63 Å, 2 Cs at 3.38–3.72 Å
O ×8 at 0.5983 0.9893 0.0912; neighbours 2 Si at 1.62 Å, 3 Cs at 3.55–4.06 Å
O ×8 at 0.8755 0.6614 0.0178; neighbours 2 Si at 1.61–1.64 Å, 2 Cs at 3.20–3.80 Å
O ×8 at 0.2213 0.9320 0.8969; neighbours 1 Si at 1.58 Å, 1 Cu at 1.95 Å, 2 Cs at 2.94–3.86 Å
O ×8 at 0.1507 0.2178 0.1248; neighbours 2 Si at 1.61–1.65 Å, 2 Cs at 3.25–3.53 Å
O ×8 at 0.8658 0.1224 0.7437; neighbours 2 Si at 1.62 Å, 3 Cs at 3.70–4.01 Å
O ×8 at 0.4764 0.3683 0.8281; neighbours 1 Si at 1.57 Å, 1 Cu at 1.94 Å, 2 Cs at 2.95–3.85 Å
O ×8 at 0.1460 0.4669 0.6416; neighbours 2 Si at 1.63 Å, 2 Cs at 3.33–3.73 Å
O ×8 at 0.3992 0.1450 0.5696; neighbours 1 Si at 1.57 Å, 1 Cu at 1.92 Å, 2 Cs at 3.13–3.26 Å
O ×8 at 0.7193 0.4010 0.3606; neighbours 2 Si at 1.60–1.63 Å, 2 Cs at 3.34–3.63 Å
O ×8 at 0.6253 0.6993 0.5659; neighbours 1 Si at 1.57 Å, 1 Cu at 1.91 Å, 2 Cs at 2.96–3.58 Å
O ×8 at 0.3757 0.6449 0.2979; neighbours 2 Si at 1.63 Å, 3 Cs at 3.37–4.02 Å
Volume 316.3 Å³ per formula unit, formation energy -56.66 eV per formula unit

### Cs4CuSi2O7
Space group P-1 (No. 2), 14 atoms in the conventional cell
Cell: a = 6.494 Å, b = 7.403 Å, c = 7.439 Å, α = 114.90 °, β = 101.46 °, γ = 108.75 °
Cs ×2 at 0.9377 0.4611 0.2256; neighbours 6 O at 2.93–3.31 Å
Cs ×2 at 0.6736 0.9068 0.2717; neighbours 8 O at 2.96–3.55 Å
Cu ×1 at 0.5000 0.5000 0.5000; neighbours 4 O at 1.95–1.97 Å
Si ×2 at 0.7854 0.9147 0.7760; neighbours 4 O at 1.59–1.66 Å
O ×2 at 0.4695 0.2450 0.2394; neighbours 1 Si at 1.64 Å, 1 Cu at 1.97 Å, 3 Cs at 2.99–3.30 Å
O ×2 at 0.8008 0.1274 0.7624; neighbours 1 Si at 1.59 Å, 5 Cs at 2.93–3.55 Å
O ×2 at 0.1897 0.2722 0.4284; neighbours 1 Si at 1.65 Å, 1 Cu at 1.95 Å, 4 Cs at 2.97–3.16 Å
O ×1 at 0.0000 0.0000 0.0000; neighbours 2 Si at 1.66 Å, 4 Cs at 3.31 Å
Volume 283.0 Å³ per formula unit, formation energy -33.11 eV per formula unit

### CsCuPSe3
Space group P2_1/c (No. 14), 48 atoms in the conventional cell
Cell: a = 9.863 Å, b = 12.912 Å, c = 10.613 Å, β = 102.04 °
Cs ×4 at 0.3858 0.3216 0.8825; neighbours 12 Se at 3.69–4.41 Å
Cs ×4 at 0.8646 0.1529 0.8387; neighbours 12 Se at 3.64–4.30 Å
Cu ×4 at 0.4515 0.4505 0.5973; neighbours 3 Se at 2.37–2.40 Å
Cu ×4 at 0.9790 0.3985 0.9621; neighbours 3 Se at 2.37–2.40 Å
P ×4 at 0.7853 0.0409 0.1663; neighbours 3 Se at 2.18 Å, 1 P at 2.25 Å
P ×4 at 0.2816 0.4615 0.1678; neighbours 3 Se at 2.18 Å, 1 P at 2.25 Å
Se ×4 at 0.6395 0.1684 0.1126; neighbours 1 P at 2.18 Å, 1 Cu at 2.39 Å, 4 Cs at 3.69–4.18 Å
Se ×4 at 0.1527 0.1773 0.6247; neighbours 1 P at 2.19 Å, 1 Cu at 2.37 Å, 4 Cs at 3.69–4.30 Å
Se ×4 at 0.9965 0.4054 0.7402; neighbours 1 P at 2.18 Å, 1 Cu at 2.40 Å, 4 Cs at 3.64–4.25 Å
Se ×4 at 0.2213 0.0778 0.9823; neighbours 1 P at 2.19 Å, 1 Cu at 2.37 Å, 4 Cs at 3.66–4.41 Å
Se ×4 at 0.2539 0.5760 0.0135; neighbours 1 P at 2.18 Å, 1 Cu at 2.39 Å, 4 Cs at 3.74–4.10 Å
Se ×4 at 0.5026 0.5824 0.7598; neighbours 1 P at 2.18 Å, 1 Cu at 2.40 Å, 4 Cs at 3.67–3.93 Å
Volume 165.2 Å³ per formula unit, formation energy -4.01 eV per formula unit

### CsCu3S2
Space group P-3m1 (No. 164), 6 atoms in the conventional cell
Cell: a = 5.427 Å, c = 6.287 Å
Cs ×1 at 0.0000 0.0000 0.0000; neighbours 6 S at 3.54 Å
Cu ×3 at 0.5000 0.0000 0.5000; neighbours 2 S at 2.17 Å
S ×2 at 0.6667 0.3333 0.2616; neighbours 3 Cu at 2.17 Å, 3 Cs at 3.54 Å
Volume 160.3 Å³ per formula unit, formation energy -4.06 eV per formula unit

### CsCu4S3
Space group P4/mmm (No. 123), 8 atoms in the conventional cell
Cell: a = 3.934 Å, c = 9.592 Å
Cs ×1 at 0.5000 0.5000 0.5000; neighbours 8 S at 3.52 Å
Cu ×4 at 0.0000 0.5000 0.1506; neighbours 4 S at 2.30–2.44 Å
S ×2 at 0.0000 0.0000 0.7243; neighbours 4 Cu at 2.30 Å, 4 Cs at 3.52 Å
S ×1 at 0.5000 0.5000 0.0000; neighbours 8 Cu at 2.44 Å
Volume 148.4 Å³ per formula unit, formation energy -4.52 eV per formula unit
Same arrangement of atoms: Bi3BrO4, TlCu4S3, TlCu4Se3, KCu4S3

### CsCuS4
Space group P2_12_12_1 (No. 19), 24 atoms in the conventional cell
Cell: a = 5.229 Å, b = 8.680 Å, c = 13.370 Å
Cs ×4 at 0.3401 0.0714 0.1646; neighbours 13 S at 3.45–4.53 Å
Cu ×4 at 0.4615 0.1419 0.4391; neighbours 4 S at 2.29–2.41 Å
S ×4 at 0.0701 0.4337 0.0772; neighbours 2 S at 2.05–2.09 Å, 3 Cs at 3.45–4.24 Å
S ×4 at 0.1180 0.2957 0.4040; neighbours 1 S at 2.09 Å, 2 Cu at 2.29–2.32 Å, 3 Cs at 3.51–3.92 Å
S ×4 at 0.3551 0.3611 0.6542; neighbours 2 S at 2.09 Å, 1 Cu at 2.41 Å, 3 Cs at 3.56–3.89 Å
S ×4 at 0.1855 0.1026 0.9032; neighbours 1 S at 2.05 Å, 1 Cu at 2.31 Å, 4 Cs at 3.48–4.53 Å
Volume 151.7 Å³ per formula unit, formation energy -3.41 eV per formula unit